Solid-state reactions, energies at 0 K (computed)

2 SrCl2 + HfBr4 -> 2 SrBr2 + HfCl4   −9 ± 1.8 kcal/mol
6 KF + Ca3N2 -> 2 K3N + 3 CaF2   117 ± 13 kcal/mol
2 ZnTe + ZrO2 -> 2 ZnO + ZrTe2   79 ± 5 kcal/mol
2 Na2Se + HfI4 -> 4 NaI + HfSe2   −89 ± 8 kcal/mol
3 ZnO + Al2Te3 -> 3 ZnTe + Al2O3   −169 ± 8 kcal/mol
2 GaF3 + Sc2Te3 -> Ga2Te3 + 2 ScF3   −130 ± 9 kcal/mol
2 CaI2 + ZrCl4 -> 2 CaCl2 + ZrI4   −9 ± 1.8 kcal/mol
3 SrSe + Ga2S3 -> 3 SrS + Ga2Se3   0 ± 8 kcal/mol


3 Ag2O + 2 AlCl3 -> 6 AgCl + Al2O3   -9.58 ± 0.3 eV
K2O + BeTe -> K2Te + BeO   -5.14 ± 0.15 eV
2 Ag3N + Nd2O3 -> 3 Ag2O + 2 NdN   4.72 ± 0.4 eV


3 BaBr2 + Gd2O3 → 3 BaO + 2 GdBr3
Formation energies (kJ/mol): BaBr2 -747.5; Gd2O3 -1839.1; BaO -552.8; GdBr3 -810.7.
ΔE = 3×(-552.8) + 2×(-810.7) − 3×(-747.5) − 1×(-1839.1) ≈ 802 ± 20 kJ/mol

3 Ag2Te + Sc2S3 → 3 Ag2S + Sc2Te3
Formation energies (kJ/mol): Ag2Te -33; Sc2S3 -1068; Ag2S -30; Sc2Te3 -690.
ΔE = 3×(-30) + 1×(-690) − 3×(-33) − 1×(-1068) = 387 ± 40 kJ/mol

3 Na2S + 2 YBr3 → 6 NaBr + Y2S3
Formation energies (kJ/mol): Na2S -371.7; YBr3 -834.0; NaBr -355.1; Y2S3 -1175.5.
ΔE = 6×(-355.1) + 1×(-1175.5) − 3×(-371.7) − 2×(-834.0) ≈ -523 ± 40 kJ/mol

ZrS2 + HfSe2 → ZrSe2 + HfS2
Formation energies (kJ/mol): ZrS2 -504; HfSe2 -445; ZrSe2 -440; HfS2 -515.
ΔE = 1×(-440) + 1×(-515) − 1×(-504) − 1×(-445) = -6 ± 17 kJ/mol

2 CsF + MgSe → Cs2Se + MgF2
Formation energies (kJ/mol): CsF -555; MgSe -294; Cs2Se -374; MgF2 -1127.
ΔE = 1×(-374) + 1×(-1127) − 2×(-555) − 1×(-294) = -97 ± 17 kJ/mol

Rb2S + CdSe → Rb2Se + CdS
Formation energies (kJ/mol): Rb2S -350.8; CdSe -145.3; Rb2Se -361.6; CdS -154.5.
ΔE = 1×(-361.6) + 1×(-154.5) − 1×(-350.8) − 1×(-145.3) ≈ -20 ± 14 kJ/mol